# Crystal structures (calculated, machine-learned potential, ±0.05 eV/atom)

TmMnSi
Space group Pnma (No. 62), 12 atoms in the conventional cell
Cell: a = 6.888 Å, b = 3.999 Å, c = 7.895 Å
Tm ×4 at 0.0258 0.2500 0.3215; neighbours 5 Si at 2.90–2.92 Å, 6 Mn at 3.09–3.26 Å, 6 Tm at 3.47–4.00 Å
Mn ×4 at 0.1371 0.2500 0.9426; neighbours 4 Si at 2.53–2.69 Å, 2 Mn at 2.90 Å, 6 Tm at 3.09–3.26 Å
Si ×4 at 0.2721 0.2500 0.6228; neighbours 4 Mn at 2.53–2.69 Å, 5 Tm at 2.90–2.92 Å
Volume 54.4 Å³ per formula unit, formation energy -0.621 eV/atom

---

Dy2Sb5
Space group P2_1/m (No. 11), 28 atoms in the conventional cell
Cell: a = 13.036 Å, b = 4.145 Å, c = 14.553 Å, β = 102.41 °
Dy ×2 at 0.6112 0.7500 0.2718; neighbours 9 Sb at 3.08–3.30 Å, 4 Dy at 3.99–4.15 Å
Dy ×2 at 0.3391 0.7500 0.3554; neighbours 9 Sb at 3.09–3.27 Å, 4 Dy at 3.99–4.15 Å
Dy ×2 at 0.3321 0.7500 0.0771; neighbours 9 Sb at 3.14–3.28 Å, 5 Dy at 4.03–4.32 Å
Dy ×2 at 0.0464 0.7500 0.8624; neighbours 10 Sb at 3.14–3.88 Å, 3 Dy at 4.15–4.32 Å
Sb ×2 at 0.8626 0.7500 0.2790; neighbours 4 Sb at 2.95–3.13 Å, 3 Dy at 3.26–3.31 Å
Sb ×2 at 0.8559 0.7500 0.9808; neighbours 2 Sb at 3.11 Å, 5 Dy at 3.14–3.31 Å
Sb ×2 at 0.8469 0.7500 0.6721; neighbours 3 Sb at 2.84–2.99 Å, 3 Dy at 3.15–3.37 Å
Sb ×2 at 0.5814 0.7500 0.4760; neighbours 4 Sb at 2.90–3.15 Å, 4 Dy at 3.08–3.27 Å
Sb ×2 at 0.9723 0.2500 0.4072; neighbours 3 Sb at 2.84–2.95 Å, 1 Dy at 3.88 Å
Sb ×2 at 0.8602 0.2500 0.8221; neighbours 4 Sb at 2.99–3.11 Å, 4 Dy at 3.15–3.25 Å
Sb ×2 at 0.7234 0.2500 0.4400; neighbours 2 Sb at 2.90 Å, 3 Dy at 3.25–3.30 Å
Sb ×2 at 0.7159 0.2500 0.1532; neighbours 4 Sb at 2.94–3.13 Å, 4 Dy at 3.16–3.28 Å
Sb ×2 at 0.4274 0.2500 0.2347; neighbours 6 Dy at 3.09–3.14 Å
Sb ×2 at 0.4246 0.2500 0.9481; neighbours 4 Sb at 2.94–3.03 Å, 4 Dy at 3.13–3.27 Å
Volume 192.0 Å³ per formula unit, formation energy -0.786 eV/atom

---

Pa3Te
Space group Pm-3m (No. 221), 4 atoms in the conventional cell
Cell: a = 4.587 Å
Pa ×3 at 0.0000 0.5000 0.5000; neighbours 14 Pa at 3.24–4.59 Å, 4 Te at 3.24 Å
Te ×1 at 0.0000 0.0000 0.0000; neighbours 12 Pa at 3.24 Å
Volume 96.5 Å³ per formula unit, formation energy -0.433 eV/atom
Same arrangement of atoms: Pr3Np, EuTh3, Dy3Al, PmTh3

---

CoGeAs2
Space group I-42d (No. 122), 16 atoms in the conventional cell
Cell: a = 5.468 Å, c = 10.952 Å
Co ×4 at 0.5000 0.0000 0.7500; neighbours 4 As at 2.29 Å
Ge ×4 at 0.5000 0.0000 0.2500; neighbours 4 As at 2.45 Å
As ×8 at 0.7500 0.2762 0.3750; neighbours 2 Co at 2.29 Å, 2 Ge at 2.45 Å
Volume 81.9 Å³ per formula unit, formation energy 0.049 eV/atom
Same arrangement of atoms: CuAlTe2, CdSnAs2, ZnSnAs2, MgSnP2

---

KAgO3
Space group Amm2 (No. 38), 10 atoms in the conventional cell
Cell: a = 4.104 Å, b = 5.585 Å, c = 5.909 Å
K ×2 at 0.5000 0.5000 0.4995; neighbours 12 O at 2.75–3.04 Å
Ag ×2 at 0.0000 0.5000 0.0343; neighbours 6 O at 2.02–2.10 Å
O ×4 at 0.0000 0.7098 0.7384; neighbours 2 Ag at 2.02–2.10 Å, 4 K at 2.75–3.04 Å
O ×2 at 0.5000 0.5000 0.9898; neighbours 2 Ag at 2.07 Å, 4 K at 2.79–3.01 Å
Volume 67.7 Å³ per formula unit, formation energy -0.042 eV/atom

---

NaCaCeBiO6
Space group F-43m (No. 216), 40 atoms in the conventional cell
Cell: a = 8.442 Å
Na ×4 at 0.7500 0.7500 0.7500; neighbours 12 O at 2.99 Å
Ca ×4 at 0.2500 0.7500 0.7500; neighbours 12 O at 2.99 Å
Ce ×4 at 0.0000 0.0000 0.0000; neighbours 6 O at 2.17 Å
Bi ×4 at 0.5000 0.5000 0.5000; neighbours 6 O at 2.05 Å
O ×24 at 0.2572 0.0000 0.0000; neighbours 1 Bi at 2.05 Å, 1 Ce at 2.17 Å, 2 Ca at 2.99 Å, 2 Na at 2.99 Å
Volume 150.4 Å³ per formula unit, formation energy -2.243 eV/atom
Same arrangement of atoms: KCaNbWO6, BaSrPrZrO6, BaInZrNbO6, KPrZrNbO6

---

Na2LaGeP3O12
Space group Cc (No. 9), 76 atoms in the conventional cell
Cell: a = 15.656 Å, b = 7.860 Å, c = 8.906 Å, β = 118.96 °
Na ×4 at 0.0430 0.5973 0.8601; neighbours 7 O at 2.16–3.03 Å
Na ×4 at 0.7908 0.7514 0.4883; neighbours 7 O at 2.27–2.97 Å
La ×4 at 0.0974 0.1756 0.0637; neighbours 8 O at 2.31–2.96 Å
Ge ×4 at 0.8681 0.7675 0.9297; neighbours 5 O at 1.77–1.89 Å
P ×4 at 0.1569 0.4020 0.7704; neighbours 4 O at 1.50–1.59 Å
P ×4 at 0.9647 0.9528 0.7244; neighbours 4 O at 1.50–1.57 Å
P ×4 at 0.8648 0.4195 0.7372; neighbours 4 O at 1.49–1.59 Å
O ×4 at 0.1641 0.3516 0.9399; neighbours 1 P at 1.51 Å, 1 La at 2.31 Å, 1 Na at 2.55 Å
O ×4 at 0.0699 0.0148 0.8054; neighbours 1 P at 1.52 Å, 2 La at 2.47–2.82 Å
O ×4 at 0.9613 0.3418 0.8573; neighbours 1 P at 1.49 Å, 1 Na at 2.37 Å, 1 La at 2.42 Å
O ×4 at 0.8498 0.5915 0.0478; neighbours 1 P at 1.59 Å, 1 Ge at 1.84 Å, 1 Na at 2.81 Å
O ×4 at 0.8889 0.9139 0.1055; neighbours 1 P at 1.55 Å, 1 Ge at 1.84 Å, 1 Na at 2.97 Å
O ×4 at 0.0705 0.6680 0.1141; neighbours 1 P at 1.50 Å, 1 Na at 2.16 Å
O ×4 at 0.7746 0.6391 0.2409; neighbours 1 P at 1.50 Å, 1 Na at 2.27 Å, 1 La at 2.46 Å
O ×4 at 0.9570 0.2067 0.1257; neighbours 1 P at 1.50 Å, 2 Na at 2.30–2.41 Å, 1 La at 2.52 Å
O ×4 at 0.1584 0.4012 0.2704; neighbours 1 P at 1.55 Å, 2 Na at 2.30–2.36 Å, 1 La at 2.40 Å
O ×4 at 0.7520 0.8359 0.7677; neighbours 1 P at 1.59 Å, 1 Ge at 1.77 Å, 1 Na at 2.91 Å
O ×4 at 0.9427 0.9210 0.8761; neighbours 1 P at 1.57 Å, 1 Ge at 1.89 Å, 1 La at 2.96 Å, 1 Na at 3.03 Å
O ×4 at 0.8753 0.6172 0.7753; neighbours 1 P at 1.58 Å, 1 Ge at 1.86 Å, 2 Na at 2.36–2.47 Å
Volume 239.7 Å³ per formula unit, formation energy -2.618 eV/atom

---

Sr7CaMnTi7O20
Space group P1 (No. 1), 144 atoms in the conventional cell
Cell: a = 11.050 Å, b = 11.148 Å, c = 17.531 Å, α = 108.46 °, β = 108.34 °, γ = 90.08 °
Sr: neighbours 9 to 10 O at 2.36–3.28 Å
Ca: neighbours 9 to 10 O at 2.43–3.12 Å
Ti: neighbours 4 to 6 O at 1.81–2.50 Å
Mn: neighbours 4 O at 2.00–2.17 Å
O: neighbours 0 to 2 Ti at 1.81–2.50 Å, 1 to 4 Sr at 2.36–3.28 Å, 0 to 3 Ca at 2.43–3.12 Å, 0 to 2 Mn at 2.00–2.17 Å
Volume 483.0 Å³ per formula unit, formation energy -3.132 eV/atom

* * *

# Crystal structure (±0.05 eV per atom)

### Mg3Cd
Space group P-6m2 (No. 187), 4 atoms in the conventional cell
Cell: a = 3.183 Å, c = 10.026 Å
Mg ×1 at 0.0000 0.0000 0.0000
Mg ×2 at 0.3333 0.6667 0.7417
Cd ×1 at 0.0000 0.0000 0.5000
Volume 88.0 Å³ per formula unit, formation energy -0.08 eV per formula unit